Relaxed crystal structure (calculated, machine-learned potential, ±0.7 kcal/mol per atom)

### Li4Cr3Sn3Sb2O16
Space group Cm (No. 8), 56 atoms in the conventional cell
Cell: a = 10.484 Å, b = 6.083 Å, c = 10.040 Å, β = 90.54 °
Li ×2 at 0.8297 0.5000 0.9003
Li ×2 at 0.5083 0.5000 0.9895
Li ×2 at 0.5084 0.5000 0.4986
Li ×2 at 0.1678 0.5000 0.3805
Cr ×2 at 0.6704 0.5000 0.2093
Cr ×4 at 0.0840 0.7459 0.7228
Sn ×4 at 0.9155 0.7468 0.2121
Sn ×2 at 0.3316 0.5000 0.7213
Sb ×2 at 0.8264 0.5000 0.5102
Sb ×2 at 0.1598 0.5000 0.9888
O ×4 at 0.9237 0.7634 0.6107
O ×2 at 0.9946 0.5000 0.3197
O ×2 at 0.8296 0.5000 0.0998
O ×2 at 0.5051 0.5000 0.3123
O ×2 at 0.5040 0.5000 0.8148
O ×4 at 0.7515 0.7322 0.3165
O ×2 at 0.3469 0.5000 0.0897
O ×2 at 0.6565 0.5000 0.6164
O ×4 at 0.2373 0.7251 0.8434
O ×2 at 0.1628 0.5000 0.6186
O ×4 at 0.0781 0.7690 0.0936
O ×2 at 0.0177 0.5000 0.8395
Volume 320.1 Å³ per formula unit, formation energy -1295 kcal/mol